# Polymorphs of AgPbSbS3 (calculated, machine-learned potential, ±4 kJ/mol)

A) P2_1/c, 138.6 Å³ per formula unit, relative energy 21.8 kJ/mol; a = 5.728 Å, b = 11.901 Å, c = 8.134 Å, β = 90.3 °
   Ag (0.217, 0.906, 0.617): 6 S at 2.67–3.16 Å
   Sb (0.262, 0.252, 0.607): 3 S at 2.47–2.55 Å
   Pb (0.744, 0.422, 0.352): 6 S at 2.88–2.98 Å
   S (0.250, 0.088, 0.423): 1 Sb at 2.47 Å, 3 Ag at 2.68–3.07 Å, 1 Pb at 2.98 Å
   S (0.758, 0.592, 0.606): 1 Sb at 2.55 Å, 3 Pb at 2.88–2.90 Å, 1 Ag at 3.16 Å
   S (0.697, 0.228, 0.128): 1 Sb at 2.51 Å, 2 Ag at 2.67–2.95 Å, 2 Pb at 2.88–2.95 Å

B) P1, 141.9 Å³ per formula unit, relative energy 11.6 kJ/mol; a = 4.194 Å, b = 5.775 Å, c = 6.701 Å, α = 65.7 °, β = 74.8 °, γ = 89.4 °
   Ag (0.942, 0.944, 0.030): 5 S at 2.62–3.19 Å
   Sb (0.281, 0.315, 0.336): 3 S at 2.47–2.50 Å
   Pb (0.644, 0.665, 0.666): 6 S at 2.80–3.13 Å
   S (0.037, 0.502, 0.009): 1 Sb at 2.50 Å, 2 Ag at 2.63–3.19 Å, 2 Pb at 2.80–3.00 Å
   S (0.761, 0.171, 0.655): 1 Sb at 2.48 Å, 1 Ag at 2.62 Å, 2 Pb at 2.92 Å
   S (0.334, 0.903, 0.304): 1 Sb at 2.47 Å, 2 Ag at 2.67–2.71 Å, 2 Pb at 2.89–3.13 Å

C) P2_1/c, 140.9 Å³ per formula unit, relative energy 0.0 kJ/mol; a = 5.934 Å, b = 12.762 Å, c = 7.451 Å, β = 92.4 °
   Ag (0.283, 0.739, 0.625): 4 S at 2.52–2.88 Å
   Sb (0.773, 0.913, 0.869): 3 S at 2.44–2.48 Å
   Pb (0.754, 0.585, 0.852): 6 S at 2.78–3.17 Å
   S (0.234, 0.558, 0.852): 1 Sb at 2.48 Å, 3 Pb at 2.86–3.10 Å, 1 Ag at 2.88 Å
   S (0.370, 0.622, 0.365): 1 Sb at 2.44 Å, 2 Ag at 2.52–2.55 Å, 1 Pb at 3.17 Å
   S (0.153, 0.281, 0.860): 1 Sb at 2.45 Å, 1 Ag at 2.64 Å, 2 Pb at 2.78–3.02 Å